# Relaxed crystal structures (calculated, ±0.05 eV/atom)

RePb3
Space group Fm-3m (No. 225), 16 atoms in the conventional cell
Cell: a = 7.229 Å
Re ×4 at 0.0000 0.0000 0.0000; neighbours 14 Pb at 3.13–3.61 Å
Pb ×8 at 0.2500 0.7500 0.7500; neighbours 10 Pb at 3.13–3.61 Å, 4 Re at 3.13 Å
Pb ×4 at 0.0000 0.0000 0.5000; neighbours 8 Pb at 3.13 Å, 6 Re at 3.61 Å
Volume 94.4 Å³ per formula unit, formation energy 1.005 eV/atom

Si2N2S
Space group P2 (No. 3), 10 atoms in the conventional cell
Cell: a = 6.162 Å, b = 4.572 Å, c = 6.379 Å, β = 115.29 °
Si ×2 at 0.7732 0.1733 0.0187; neighbours 2 N at 1.62–1.75 Å, 1 S at 2.36 Å, 1 Si at 2.37 Å
Si ×2 at 0.4660 0.9003 0.7244; neighbours 2 N at 1.62–1.76 Å, 1 S at 2.34 Å, 1 Si at 2.37 Å
S ×1 at 0.0000 0.2564 0.5000; neighbours 2 N at 1.71 Å
S ×1 at 0.5000 0.5447 0.0000; neighbours 4 Si at 2.34–2.36 Å
N ×1 at 0.5000 0.7879 0.5000; neighbours 2 Si at 1.62 Å
N ×1 at 0.0000 0.3279 0.0000; neighbours 2 Si at 1.62 Å
N ×2 at 0.8060 0.0338 0.2857; neighbours 1 S at 1.71 Å, 2 Si at 1.75 Å
Volume 81.2 Å³ per formula unit, formation energy −0.174 eV/atom

Mn9Al2H8Si8O32
Space group P-1 (No. 2), 59 atoms in the conventional cell
Cell: a = 7.599 Å, b = 8.309 Å, c = 10.322 Å, α = 104.10 °, β = 104.50 °, γ = 93.82 °
Mn ×1 at 0.5000 0.0000 0.5000; neighbours 6 O at 2.11–2.25 Å
Mn ×2 at 0.6381 0.3913 0.5719; neighbours 6 O at 2.14–2.24 Å
Mn ×2 at 0.9183 0.1638 0.7017; neighbours 6 O at 2.13–2.24 Å
Mn ×2 at 0.9482 0.4302 0.2273; neighbours 6 O at 2.11–2.29 Å
Mn ×2 at 0.6215 0.1639 0.0578; neighbours 4 O at 2.01–2.08 Å
Al ×2 at 0.7668 0.7794 0.6314; neighbours 6 O at 1.88–1.96 Å
Si ×2 at 0.1862 0.8848 0.6417; neighbours 4 O at 1.62–1.66 Å
Si ×2 at 0.7061 0.4321 0.8985; neighbours 4 O at 1.60–1.62 Å
Si ×2 at 0.3204 0.2560 0.7014; neighbours 4 O at 1.60–1.64 Å
Si ×2 at 0.8016 0.8095 0.9519; neighbours 4 O at 1.60–1.65 Å
H ×2 at 0.6354 0.9890 0.7707; neighbours 1 O at 0.97 Å
H ×2 at 0.4756 0.6744 0.6921; neighbours 1 O at 0.97 Å
H ×2 at 0.9986 0.0152 0.1259; neighbours 1 O at 0.98 Å
H ×2 at 0.8882 0.5730 0.4884; neighbours 1 O at 0.97 Å
O ×2 at 0.2537 0.8344 0.5007; neighbours 1 Si at 1.63 Å, 3 Mn at 2.14–2.25 Å
O ×2 at 0.9706 0.9055 0.6155; neighbours 1 Si at 1.62 Å, 1 Al at 1.88 Å, 1 Mn at 2.22 Å
O ×2 at 0.3804 0.2323 0.5570; neighbours 1 Si at 1.64 Å, 1 Al at 1.96 Å, 2 Mn at 2.20–2.24 Å
O ×2 at 0.1340 0.3364 0.6944; neighbours 1 Si at 1.60 Å, 2 Mn at 2.11–2.13 Å
O ×2 at 0.2440 0.7554 0.7351; neighbours 1 Si at 1.62 Å, 2 Mn at 2.04–2.22 Å
O ×2 at 0.8126 0.3959 0.7784; neighbours 1 Si at 1.62 Å, 3 Mn at 2.18–2.27 Å
O ×2 at 0.7756 0.3447 0.0209; neighbours 1 Si at 1.60 Å, 2 Mn at 2.01–2.12 Å
O ×2 at 0.4888 0.3701 0.8258; neighbours 2 Si at 1.61 Å
O ×2 at 0.3011 0.0717 0.7307; neighbours 2 Si at 1.64–1.66 Å
O ×2 at 0.6390 0.9260 0.9416; neighbours 1 Si at 1.62 Å, 2 Mn at 2.07 Å
O ×2 at 0.7253 0.6323 0.9671; neighbours 2 Si at 1.60–1.62 Å
O ×2 at 0.8855 0.7860 0.8200; neighbours 1 Si at 1.62 Å, 1 Al at 1.91 Å, 1 Mn at 2.29 Å
O ×2 at 0.6767 0.9836 0.6885; neighbours 1 H at 0.97 Å, 1 Al at 1.89 Å, 2 Mn at 2.11–2.24 Å
O ×2 at 0.5535 0.6379 0.6324; neighbours 1 H at 0.97 Å, 1 Al at 1.94 Å, 2 Mn at 2.18 Å
O ×2 at 0.9654 0.8926 0.0968; neighbours 1 H at 0.98 Å, 1 Si at 1.65 Å, 1 Mn at 2.22 Å
O ×2 at 0.8547 0.5751 0.5731; neighbours 1 H at 0.97 Å, 1 Al at 1.88 Å, 2 Mn at 2.17–2.24 Å
Volume 606.3 Å³ per formula unit, formation energy −2.505 eV/atom

Li9Co5Mn2O16
Space group P2/m (No. 10), 32 atoms in the conventional cell
Cell: a = 4.966 Å, b = 2.815 Å, c = 18.581 Å, β = 94.21 °
Li ×2 at 0.8618 0.5000 0.6151; neighbours 6 O at 1.88–2.29 Å
Li ×1 at 0.0000 0.0000 0.5000; neighbours 6 O at 2.14–2.17 Å
Li ×2 at 0.2505 0.0000 0.2543; neighbours 6 O at 1.97–2.18 Å
Li ×2 at 0.3657 0.5000 0.1236; neighbours 6 O at 2.05–2.12 Å
Li ×1 at 0.5000 0.0000 0.0000; neighbours 6 O at 2.08–2.10 Å
Li ×1 at 0.5000 0.5000 0.5000; neighbours 6 O at 2.04 Å
Mn ×2 at 0.2536 0.5000 0.7511; neighbours 6 O at 1.86–1.95 Å, 2 Mn at 2.82 Å
Co ×2 at 0.3769 0.0000 0.6226; neighbours 6 O at 1.81–2.06 Å
Co ×2 at 0.8715 0.0000 0.1231; neighbours 6 O at 1.91–1.93 Å
Co ×1 at 0.0000 0.5000 0.0000; neighbours 6 O at 1.92 Å
O ×2 at 0.0875 0.0000 0.6963; neighbours 2 Mn at 1.89 Å, 3 Li at 1.97–2.29 Å, 1 Co at 2.06 Å
O ×2 at 0.2054 0.5000 0.5712; neighbours 2 Co at 1.87 Å, 4 Li at 1.94–2.14 Å
O ×2 at 0.3335 0.0000 0.4308; neighbours 1 Co at 1.81 Å, 5 Li at 1.88–2.17 Å
O ×2 at 0.4661 0.5000 0.3097; neighbours 1 Mn at 1.86 Å, 2 Co at 2.01 Å, 3 Li at 2.01–2.22 Å
O ×2 at 0.5822 0.0000 0.1874; neighbours 1 Co at 1.93 Å, 2 Mn at 1.95 Å, 3 Li at 2.09–2.14 Å
O ×2 at 0.7146 0.5000 0.0640; neighbours 3 Co at 1.92 Å, 3 Li at 2.08–2.12 Å
O ×2 at 0.8446 0.0000 0.9406; neighbours 3 Co at 1.91 Å, 3 Li at 2.08–2.10 Å
O ×2 at 0.9690 0.5000 0.8178; neighbours 2 Co at 1.92 Å, 1 Mn at 1.95 Å, 3 Li at 2.05–2.18 Å
Volume 259.1 Å³ per formula unit, formation energy −1.838 eV/atom

Ag2GeS6O21
Space group P-3 (No. 147), 180 atoms in the conventional cell
Cell: a = 16.071 Å, c = 10.269 Å
Ag ×6 at 0.6359 0.9957 0.0614; neighbours 6 O at 2.44–2.68 Å
Ag ×6 at 0.6967 0.0117 0.5749; neighbours 5 O at 2.37–2.68 Å
Ge ×2 at 0.0000 0.0000 0.2436; neighbours 6 O at 1.87 Å
Ge ×2 at 0.6667 0.3333 0.7233; neighbours 6 O at 1.86 Å
Ge ×2 at 0.6667 0.3333 0.2236; neighbours 6 O at 1.86 Å
S ×6 at 0.0061 0.1826 0.1535; neighbours 4 O at 1.41–1.61 Å
S ×6 at 0.4935 0.1442 0.6454; neighbours 4 O at 1.42–1.61 Å
S ×6 at 0.7932 0.9430 0.3322; neighbours 4 O at 1.41–1.62 Å
S ×6 at 0.6679 0.1575 0.3344; neighbours 4 O at 1.41–1.61 Å
S ×6 at 0.5428 0.8015 0.8637; neighbours 4 O at 1.42–1.62 Å
S ×6 at 0.6236 0.1305 0.8164; neighbours 4 O at 1.42–1.62 Å
O ×6 at 0.9761 0.0783 0.1340; neighbours 1 S at 1.51 Å, 1 Ge at 1.87 Å
O ×6 at 0.5669 0.2476 0.6162; neighbours 1 S at 1.51 Å, 1 Ge at 1.86 Å
O ×6 at 0.8978 0.9757 0.3537; neighbours 1 S at 1.51 Å, 1 Ge at 1.87 Å
O ×6 at 0.0075 0.2242 0.0318; neighbours 1 S at 1.41 Å, 1 Ag at 2.47 Å
O ×6 at 0.6332 0.2289 0.3339; neighbours 1 S at 1.51 Å, 1 Ge at 1.87 Å
O ×6 at 0.7380 0.8738 0.4294; neighbours 1 S at 1.43 Å, 1 Ag at 2.53 Å
O ×6 at 0.9576 0.1946 0.2615; neighbours 1 S at 1.42 Å, 1 Ag at 2.38 Å
O ×6 at 0.5565 0.7778 0.7142; neighbours 2 S at 1.61 Å
O ×6 at 0.6537 0.2348 0.8329; neighbours 1 S at 1.50 Å, 1 Ge at 1.87 Å
O ×6 at 0.5603 0.0999 0.6837; neighbours 2 S at 1.61–1.62 Å
O ×6 at 0.7710 0.8890 0.1924; neighbours 2 S at 1.61 Å
O ×6 at 0.4509 0.0979 0.5264; neighbours 1 S at 1.42 Å, 1 Ag at 2.37 Å
O ×6 at 0.6166 0.0829 0.2428; neighbours 1 S at 1.42 Å, 1 Ag at 2.44 Å
O ×6 at 0.4359 0.1345 0.7554; neighbours 1 S at 1.42 Å, 1 Ag at 2.61 Å
O ×6 at 0.4378 0.7327 0.8872; neighbours 1 S at 1.50 Å, 1 Ge at 1.86 Å
O ×6 at 0.6775 0.1345 0.4644; neighbours 1 S at 1.41 Å, 1 Ag at 2.43 Å
O ×6 at 0.7745 0.0190 0.3096; neighbours 1 S at 1.41 Å
O ×6 at 0.5622 0.0782 0.9218; neighbours 1 S at 1.42 Å, 1 Ag at 2.61 Å
O ×6 at 0.5988 0.7780 0.9460; neighbours 1 S at 1.42 Å, 1 Ag at 2.68 Å
O ×6 at 0.6995 0.1140 0.7822; neighbours 1 S at 1.42 Å, 1 Ag at 2.68 Å
O ×6 at 0.5644 0.8985 0.8566; neighbours 1 S at 1.42 Å, 1 Ag at 2.53 Å
Volume 382.8 Å³ per formula unit, formation energy −1.334 eV/atom

CsMo3S3
Space group P6_3/m (No. 176), 14 atoms in the conventional cell
Cell: a = 9.192 Å, c = 4.410 Å
Cs ×2 at 0.3333 0.6667 0.7500; neighbours 9 S at 3.51–3.61 Å
Mo ×6 at 0.1524 0.9749 0.7500; neighbours 4 S at 2.48–2.58 Å, 6 Mo at 2.65–2.68 Å
S ×6 at 0.3336 0.2845 0.7500; neighbours 4 Mo at 2.48–2.58 Å, 3 Cs at 3.51–3.61 Å
Volume 161.3 Å³ per formula unit, formation energy −0.920 eV/atom